Li3Fe4P6O24 polymorphs (computed, machine-learned potential, ±7 meV/atom)

A) P1, 406.5 Å³ per formula unit, relative energy 26 meV/atom
   Li: 5 to 6 O at 1.93–2.26 Å
   Fe: 6 O at 1.87–2.24 Å
   P: 4 O at 1.49–1.60 Å
   O: 1 P at 1.49–1.60 Å, 0 to 2 Fe at 1.87–2.24 Å, 0 to 2 Li at 1.93–2.26 Å

B) P1, 420.4 Å³ per formula unit, relative energy 5 meV/atom
   Li: 3 to 5 O at 1.89–2.47 Å
   Fe: 6 O at 1.82–2.06 Å
   P: 4 O at 1.49–1.60 Å
   O: 1 P at 1.49–1.60 Å, 1 Fe at 1.82–2.06 Å, 0 to 2 Li at 1.89–2.47 Å

C) P1, 408.9 Å³ per formula unit, relative energy 0 meV/atom
   Li: 4 to 6 O at 1.82–2.45 Å
   Fe: 6 O at 1.79–2.58 Å
   P: 4 O at 1.48–1.60 Å
   O: 1 P at 1.48–1.60 Å, 1 Fe at 1.79–2.58 Å, 0 to 2 Li at 1.82–2.45 Å